Crystal structures (computed, ±5 kJ/mol per atom)

### MgGaVS4
Space group Imma (No. 74), 28 atoms in the conventional cell
Cell: a = 7.087 Å, b = 7.180 Å, c = 10.503 Å
Mg ×4 at 0.5000 0.7500 0.8763; neighbours 4 S at 2.40 Å
V ×4 at 0.2500 0.2500 0.7500; neighbours 6 S at 2.44–2.46 Å
Ga ×4 at 0.0000 0.0000 0.0000; neighbours 6 S at 2.44–2.48 Å
S ×8 at 0.5000 0.0170 0.7359; neighbours 1 Mg at 2.42 Å, 2 V at 2.44 Å, 1 Ga at 2.48 Å
S ×8 at 0.7688 0.2500 0.9840; neighbours 1 Mg at 2.40 Å, 2 Ga at 2.44 Å, 1 V at 2.46 Å
Volume 133.6 Å³ per formula unit, formation energy -758 kJ/mol

### Cs2CuLaCl6
Space group Fm-3m (No. 225), 40 atoms in the conventional cell
Cell: a = 10.586 Å
Cs ×8 at 0.2500 0.7500 0.2500; neighbours 12 Cl at 3.74 Å
La ×4 at 0.0000 0.5000 0.5000; neighbours 6 Cl at 2.75 Å
Cu ×4 at 0.0000 0.0000 0.5000; neighbours 6 Cl at 2.54 Å
Cl ×24 at 0.2597 0.0000 0.0000; neighbours 1 Cu at 2.54 Å, 1 La at 2.75 Å, 4 Cs at 3.74 Å
Volume 296.6 Å³ per formula unit, formation energy -2092 kJ/mol

### Na2Mg4Ti4SiS11O48
Space group P1 (No. 1), 210 atoms in the conventional cell
Cell: a = 8.489 Å, b = 14.684 Å, c = 21.724 Å, α = 89.91 °, β = 89.98 °, γ = 89.88 °
Na: neighbours 6 O at 2.22–2.75 Å
Mg: neighbours 6 O at 1.93–2.14 Å
Ti: neighbours 6 O at 1.70–2.11 Å
Si: neighbours 4 O at 1.54–1.72 Å
S: neighbours 4 O at 1.43–1.54 Å
O: neighbours 0 to 1 S at 1.43–1.54 Å, 0 to 1 Mg at 1.93–2.14 Å, 0 to 1 Ti at 1.70–2.11 Å, 0 to 1 Si at 1.54–1.72 Å, 0 to 1 Na at 2.22–2.75 Å
Volume 902.6 Å³ per formula unit, formation energy -14709 kJ/mol

### KMnCl
Space group Ima2 (No. 46), 12 atoms in the conventional cell
Cell: a = 5.426 Å, b = 5.521 Å, c = 13.335 Å
K ×4 at 0.7500 0.7481 0.5452; neighbours 4 Cl at 3.04–3.09 Å
Mn ×4 at 0.7500 0.3508 0.2621; neighbours 1 Cl at 2.47 Å
Cl ×4 at 0.2500 0.7491 0.4427; neighbours 1 Mn at 2.47 Å, 4 K at 3.04–3.09 Å
Volume 99.9 Å³ per formula unit, formation energy -211 kJ/mol

### UW3O11
Space group P1 (No. 1), 30 atoms in the conventional cell
Cell: a = 4.058 Å, b = 7.397 Å, c = 13.778 Å, α = 90.01 °, β = 90.24 °, γ = 90.13 °
U ×1 at 0.9904 0.2499 0.0210; neighbours 7 O at 2.03–2.46 Å
U ×1 at 0.9825 0.7501 0.9789; neighbours 7 O at 2.03–2.43 Å
W ×1 at 0.0734 0.5001 0.4993; neighbours 6 O at 1.73–2.33 Å
W ×1 at 0.9121 0.0000 0.5000; neighbours 6 O at 1.73–2.33 Å
W ×1 at 0.0854 0.4985 0.7663; neighbours 6 O at 1.73–2.33 Å
W ×1 at 0.0829 0.0012 0.7659; neighbours 6 O at 1.73–2.33 Å
W ×1 at 0.0710 0.9982 0.2340; neighbours 6 O at 1.73–2.33 Å
W ×1 at 0.9059 0.5021 0.2336; neighbours 6 O at 1.73–2.33 Å
O ×1 at 0.4906 0.2497 0.0248; neighbours 2 U at 2.03 Å
O ×1 at 0.4829 0.7503 0.9753; neighbours 2 U at 2.03 Å
O ×1 at 0.4996 0.4996 0.4992; neighbours 2 W at 1.73–2.33 Å
O ×1 at 0.4860 0.9998 0.5003; neighbours 2 W at 1.73–2.33 Å
O ×1 at 0.5119 0.5013 0.7675; neighbours 2 W at 1.73–2.33 Å
O ×1 at 0.5095 0.9983 0.7666; neighbours 2 W at 1.73–2.33 Å
O ×1 at 0.4977 0.0001 0.2330; neighbours 2 W at 1.73–2.33 Å
O ×1 at 0.4792 0.5001 0.2326; neighbours 2 W at 1.73–2.33 Å
O ×1 at 0.0136 0.2501 0.7515; neighbours 2 W at 1.87 Å
O ×1 at 0.9885 0.7501 0.2489; neighbours 2 W at 1.88 Å
O ×1 at 0.9921 0.2503 0.5191; neighbours 2 W at 1.90 Å
O ×1 at 0.9920 0.7498 0.4810; neighbours 2 W at 1.89 Å
O ×1 at 0.9888 0.2501 0.1994; neighbours 2 W at 1.95 Å, 1 U at 2.46 Å
O ×1 at 0.0065 0.7498 0.8024; neighbours 2 W at 1.95 Å, 1 U at 2.43 Å
O ×1 at 0.0007 0.4649 0.9051; neighbours 1 W at 1.96 Å, 2 U at 2.25–2.34 Å
O ×1 at 0.9985 0.0351 0.9045; neighbours 1 W at 1.96 Å, 2 U at 2.26–2.35 Å
O ×1 at 0.9923 0.9654 0.0948; neighbours 1 W at 1.96 Å, 2 U at 2.25–2.34 Å
O ×1 at 0.9807 0.5346 0.0946; neighbours 1 W at 1.96 Å, 2 U at 2.25–2.34 Å
O ×1 at 0.0077 0.5398 0.6368; neighbours 2 W at 1.84–1.94 Å
O ×1 at 0.9963 0.9611 0.6367; neighbours 2 W at 1.84–1.94 Å
O ×1 at 0.9908 0.0382 0.3638; neighbours 2 W at 1.84–1.93 Å
O ×1 at 0.9905 0.4616 0.3632; neighbours 2 W at 1.84–1.92 Å
Volume 206.8 Å³ per formula unit, formation energy -3636 kJ/mol

### RbCu3SiSe4
Space group P-43m (No. 215), 9 atoms in the conventional cell
Cell: a = 6.153 Å
Rb ×1 at 0.5000 0.5000 0.5000; neighbours 4 Se at 3.09 Å
Cu ×3 at 0.0000 0.5000 0.0000; neighbours 4 Se at 2.55 Å
Si ×1 at 0.0000 0.0000 0.0000; neighbours 4 Se at 2.24 Å
Se ×4 at 0.2102 0.2102 0.2102; neighbours 1 Si at 2.24 Å, 3 Cu at 2.55 Å, 1 Rb at 3.09 Å
Volume 233.0 Å³ per formula unit, formation energy -419 kJ/mol

### Cu3Fe2Se6O18
Space group P2_1/c (No. 14), 58 atoms in the conventional cell
Cell: a = 5.369 Å, b = 18.668 Å, c = 9.082 Å, β = 123.50 °
Fe ×4 at 0.7673 0.3429 0.2407; neighbours 6 O at 1.97–2.15 Å
Cu ×4 at 0.7898 0.4891 0.6793; neighbours 5 O at 1.92–2.21 Å
Cu ×2 at 0.5000 0.0000 0.5000; neighbours 4 O at 1.97 Å
Se ×4 at 0.5481 0.7777 0.0639; neighbours 3 O at 1.69 Å
Se ×4 at 0.7395 0.5976 0.3589; neighbours 3 O at 1.68–1.71 Å
Se ×4 at 0.9278 0.8829 0.4725; neighbours 3 O at 1.69–1.74 Å
O ×4 at 0.7987 0.9596 0.7341; neighbours 1 Se at 1.71 Å, 2 Cu at 1.97 Å
O ×4 at 0.5678 0.1922 0.4927; neighbours 1 Se at 1.69 Å, 1 Fe at 2.00 Å
O ×4 at 0.6304 0.9621 0.9553; neighbours 1 Se at 1.71 Å, 2 Cu at 1.94 Å
O ×4 at 0.0776 0.2327 0.8348; neighbours 1 Se at 1.70 Å, 1 Fe at 1.98 Å
O ×4 at 0.0221 0.4062 0.1928; neighbours 1 Se at 1.72 Å, 1 Fe at 2.03 Å, 1 Cu at 2.21 Å
O ×4 at 0.9049 0.1107 0.9730; neighbours 1 Se at 1.68 Å, 1 Fe at 2.01 Å
O ×4 at 0.5796 0.5777 0.8848; neighbours 1 Se at 1.74 Å, 1 Cu at 1.97 Å, 1 Fe at 2.15 Å
O ×4 at 0.4787 0.2847 0.2585; neighbours 1 Se at 1.70 Å, 1 Fe at 1.97 Å
O ×4 at 0.1723 0.5569 0.1203; neighbours 1 Se at 1.69 Å, 1 Cu at 1.92 Å
Volume 379.5 Å³ per formula unit, formation energy -2933 kJ/mol

### TmSb
Space group Fm-3m (No. 225), 8 atoms in the conventional cell
Cell: a = 6.083 Å
Tm ×4 at 0.0000 0.5000 0.0000; neighbours 6 Sb at 3.04 Å, 12 Tm at 4.30 Å
Sb ×4 at 0.5000 0.5000 0.0000; neighbours 6 Tm at 3.04 Å
Volume 56.3 Å³ per formula unit, formation energy -254 kJ/mol